## Relaxed crystal structure (computed, machine-learned potential, ±0.7 kcal/mol per atom)

### Ca3As2O19
Space group P1 (No. 1), 48 atoms in the conventional cell
Cell: a = 6.456 Å, b = 9.349 Å, c = 12.122 Å, α = 98.60 °, β = 94.79 °, γ = 92.97 °
Ca ×1; neighbours 6 O at 2.24–2.72 Å
Ca ×1; neighbours 6 O at 2.24–2.70 Å
Ca ×1; neighbours 9 O at 2.28–3.01 Å
Ca ×1; neighbours 9 O at 2.28–3.04 Å
Ca ×1; neighbours 8 O at 2.35–2.73 Å
Ca ×1; neighbours 8 O at 2.35–2.76 Å
As ×1; neighbours 4 O at 1.63–1.80 Å
As ×1; neighbours 4 O at 1.63–1.80 Å
As ×1; neighbours 4 O at 1.68 Å
As ×1; neighbours 4 O at 1.68 Å
O ×1; neighbours 1 O at 1.47 Å, 1 As at 1.80 Å, 1 Ca at 2.42 Å
O ×1; neighbours 1 O at 1.46 Å, 1 As at 1.80 Å, 1 Ca at 2.41 Å
O ×1; neighbours 1 O at 1.49 Å, 1 As at 1.78 Å, 2 Ca at 2.49–2.57 Å
O ×1; neighbours 1 O at 1.49 Å, 1 As at 1.78 Å, 2 Ca at 2.50–2.58 Å
O ×1; neighbours 1 As at 1.63 Å, 1 Ca at 2.38 Å
O ×1; neighbours 1 As at 1.63 Å, 1 Ca at 2.37 Å
O ×1; neighbours 1 O at 1.28 Å, 1 Ca at 2.73 Å
O ×1; neighbours 1 O at 1.28 Å, 1 Ca at 2.76 Å
O ×1; neighbours 1 As at 1.68 Å, 2 Ca at 2.28–2.35 Å
O ×1; neighbours 1 As at 1.68 Å, 2 Ca at 2.28–2.35 Å
O ×1; neighbours 1 As at 1.68 Å, 2 Ca at 2.24–2.34 Å
O ×1; neighbours 1 As at 1.68 Å, 2 Ca at 2.24–2.32 Å
O ×1; neighbours 1 As at 1.69 Å, 2 Ca at 2.33–2.43 Å
O ×1; neighbours 1 As at 1.69 Å, 2 Ca at 2.33–2.42 Å
O ×1; neighbours 1 As at 1.68 Å, 2 Ca at 2.34–2.48 Å
O ×1; neighbours 1 As at 1.68 Å, 2 Ca at 2.37–2.50 Å
O ×1; neighbours 1 O at 1.21 Å, 1 Ca at 2.72 Å
O ×1; neighbours 1 O at 1.20 Å, 1 Ca at 2.70 Å
O ×1; neighbours 1 O at 1.27 Å
O ×1; neighbours 1 O at 1.27 Å
O ×1; neighbours 1 O at 1.26 Å
O ×1; neighbours 1 O at 1.26 Å
O ×1; neighbours 1 O at 1.49 Å, 3 Ca at 2.35–2.57 Å
O ×1; neighbours 1 O at 1.49 Å, 3 Ca at 2.35–2.58 Å
O ×1; neighbours 1 O at 1.42 Å, 3 Ca at 2.42–2.50 Å
O ×1; neighbours 1 O at 1.42 Å, 3 Ca at 2.42–2.50 Å
O ×1; neighbours 2 O at 1.42–1.47 Å, 2 Ca at 2.97–3.04 Å
O ×1; neighbours 2 O at 1.42–1.46 Å, 2 Ca at 2.99–3.01 Å
O ×1; neighbours 1 As at 1.63 Å, 1 Ca at 2.62 Å
O ×1; neighbours 1 As at 1.63 Å, 1 Ca at 2.63 Å
O ×1; neighbours 2 O at 1.26–1.28 Å
O ×1; neighbours 2 O at 1.26–1.28 Å
O ×1; neighbours 1 O at 1.26 Å
O ×1; neighbours 1 O at 1.26 Å
O ×1; neighbours 1 O at 1.20 Å
O ×1; neighbours 1 O at 1.21 Å
O ×1; neighbours 2 O at 1.26 Å
O ×1; neighbours 2 O at 1.26 Å
Volume 359.7 Å³ per formula unit, formation energy -626 kcal/mol


## Relaxed crystal structures (±5 kJ/mol per atom)

Nd2Pd2Pb
Space group P4/mbm (No. 127), 10 atoms in the conventional cell
Cell: a = 7.789 Å, c = 3.796 Å
Nd ×4 at 0.1763 0.6763 0.5000; neighbours 6 Pd at 2.90–3.04 Å, 4 Pb at 3.44 Å, 7 Nd at 3.80–4.06 Å
Pd ×4 at 0.6248 0.1248 0.0000; neighbours 1 Pd at 2.75 Å, 6 Nd at 2.90–3.04 Å, 2 Pb at 3.08 Å
Pb ×2 at 0.0000 0.0000 0.0000; neighbours 4 Pd at 3.08 Å, 8 Nd at 3.44 Å
Volume 115.2 Å³ per formula unit, formation energy -444 kJ/mol

CeH14Cl3O7
Space group P-1 (No. 2), 50 atoms in the conventional cell
Cell: a = 7.851 Å, b = 8.175 Å, c = 9.192 Å, α = 69.89 °, β = 73.46 °, γ = 81.47 °
Ce ×2 at 0.2166 0.1837 0.8247; neighbours 7 O at 2.50–2.56 Å, 2 Cl at 2.89 Å
H ×2 at 0.9996 0.1547 0.5900; neighbours 1 O at 0.97 Å
H ×2 at 0.1234 0.9842 0.6235; neighbours 1 O at 0.98 Å
H ×2 at 0.9120 0.4607 0.7261; neighbours 1 O at 0.97 Å
H ×2 at 0.0882 0.5282 0.6068; neighbours 1 O at 0.97 Å
H ×2 at 0.2662 0.1754 0.1531; neighbours 1 O at 0.98 Å
H ×2 at 0.1245 0.0403 0.1919; neighbours 1 O at 0.98 Å
H ×2 at 0.6154 0.1317 0.8496; neighbours 1 O at 0.97 Å
H ×2 at 0.5632 0.3243 0.8487; neighbours 1 O at 0.97 Å
H ×2 at 0.4779 0.8665 0.7358; neighbours 1 O at 0.97 Å
H ×2 at 0.5563 0.0421 0.6189; neighbours 1 O at 0.97 Å
H ×2 at 0.3540 0.3631 0.4500; neighbours 1 O at 0.98 Å
H ×2 at 0.5115 0.3433 0.5250; neighbours 1 O at 0.97 Å
H ×2 at 0.2080 0.5748 0.8088; neighbours 1 O at 0.97 Å
H ×2 at 0.2626 0.4758 0.9677; neighbours 1 O at 0.97 Å
Cl ×2 at 0.1464 0.8189 0.9856; neighbours 2 Ce at 2.89 Å
Cl ×2 at 0.7873 0.2243 0.4603
Cl ×2 at 0.3425 0.3862 0.2103
O ×2 at 0.0647 0.0786 0.6663; neighbours 2 H at 0.97 Å, 1 Ce at 2.54 Å
O ×2 at 0.0288 0.4213 0.6734; neighbours 2 H at 0.97 Å, 1 Ce at 2.52 Å
O ×2 at 0.2351 0.0874 0.1166; neighbours 2 H at 0.98 Å, 1 Ce at 2.56 Å
O ×2 at 0.5218 0.2237 0.8387; neighbours 2 H at 0.97 Å, 1 Ce at 2.51 Å
O ×2 at 0.4495 0.9909 0.6959; neighbours 2 H at 0.97 Å, 1 Ce at 2.53 Å
O ×2 at 0.3822 0.3531 0.5495; neighbours 2 H at 0.97 Å, 1 Ce at 2.50 Å
O ×2 at 0.2238 0.4596 0.8826; neighbours 2 H at 0.97 Å, 1 Ce at 2.50 Å
Volume 265.1 Å³ per formula unit, formation energy -3370 kJ/mol

Sc2V2O7
Space group Fd-3m (No. 227), 88 atoms in the conventional cell, origin choice 2
Cell: a = 9.660 Å
Sc ×16 at 0.7500 0.7500 0.5000; neighbours 8 O at 2.09–2.32 Å
V ×16 at 0.0000 0.2500 0.2500; neighbours 6 O at 1.90 Å
O ×48 at 0.5874 0.8750 0.3750; neighbours 2 V at 1.90 Å, 2 Sc at 2.32 Å
O ×8 at 0.8750 0.8750 0.3750; neighbours 4 Sc at 2.09 Å
Volume 112.7 Å³ per formula unit, formation energy -3307 kJ/mol

LiCu3
Space group Pm-3m (No. 221), 4 atoms in the conventional cell
Cell: a = 3.617 Å
Li ×1 at 0.0000 0.0000 0.0000; neighbours 12 Cu at 2.56 Å
Cu ×3 at 0.5000 0.0000 0.5000; neighbours 8 Cu at 2.56 Å, 4 Li at 2.56 Å
Volume 47.3 Å³ per formula unit, formation energy 2 kJ/mol

Sr2Ca2Mn3FeO12
Space group Pm (No. 6), 40 atoms in the conventional cell
Cell: a = 7.545 Å, b = 7.506 Å, c = 7.548 Å, β = 90.04 °
Sr ×1 at 0.7531 0.0000 0.7510; neighbours 12 O at 2.44–2.97 Å
Sr ×1 at 0.7409 0.5000 0.7491; neighbours 12 O at 2.56–2.97 Å
Sr ×1 at 0.2410 0.5000 0.7508; neighbours 12 O at 2.45–2.94 Å
Sr ×1 at 0.2573 0.0000 0.2508; neighbours 12 O at 2.54–2.88 Å
Ca ×1 at 0.7649 0.0000 0.2493; neighbours 12 O at 2.38–3.08 Å
Ca ×1 at 0.7440 0.5000 0.2479; neighbours 12 O at 2.37–2.92 Å
Ca ×1 at 0.2532 0.0000 0.7527; neighbours 12 O at 2.37–3.04 Å
Ca ×1 at 0.2440 0.5000 0.2491; neighbours 12 O at 2.35–2.98 Å
Mn ×2 at 0.0007 0.7499 0.4984; neighbours 6 O at 1.88–1.92 Å
Mn ×2 at 0.4995 0.7502 0.0027; neighbours 6 O at 1.89–1.93 Å
Mn ×2 at 0.4995 0.7502 0.4976; neighbours 6 O at 1.90–1.92 Å
Fe ×2 at 0.0005 0.7499 0.0019; neighbours 6 O at 1.88–1.92 Å
O ×2 at 0.7487 0.7294 0.0270; neighbours 1 Mn at 1.90 Å, 1 Fe at 1.92 Å, 2 Ca at 2.40–2.64 Å, 2 Sr at 2.71–2.91 Å
O ×2 at 0.7495 0.7199 0.4728; neighbours 2 Mn at 1.91 Å, 2 Ca at 2.37–2.70 Å, 2 Sr at 2.66–2.97 Å
O ×2 at 0.2518 0.7754 0.9772; neighbours 1 Mn at 1.89 Å, 1 Fe at 1.91 Å, 2 Ca at 2.39–2.91 Å, 2 Sr at 2.67–2.68 Å
O ×2 at 0.2503 0.7841 0.5245; neighbours 2 Mn at 1.91 Å, 2 Ca at 2.37–2.98 Å, 2 Sr at 2.63–2.73 Å
O ×2 at 0.9802 0.7412 0.7489; neighbours 1 Mn at 1.90 Å, 1 Fe at 1.92 Å, 3 Sr at 2.56–2.67 Å, 1 Ca at 2.83 Å
O ×2 at 0.0239 0.7560 0.2509; neighbours 1 Mn at 1.88 Å, 1 Fe at 1.89 Å, 3 Ca at 2.54–2.86 Å, 1 Sr at 2.54 Å
O ×2 at 0.5171 0.7773 0.7496; neighbours 2 Mn at 1.92 Å, 3 Sr at 2.44–2.94 Å, 1 Ca at 2.60 Å
O ×2 at 0.4710 0.7150 0.2504; neighbours 2 Mn at 1.90 Å, 3 Ca at 2.35–3.08 Å, 1 Sr at 2.68 Å
O ×1 at 0.9801 0.0000 0.9985; neighbours 2 Fe at 1.88 Å, 2 Ca at 2.49–2.77 Å, 2 Sr at 2.53–2.83 Å
O ×1 at 0.0214 0.5000 0.0132; neighbours 2 Fe at 1.88 Å, 2 Ca at 2.45–2.74 Å, 2 Sr at 2.58–2.91 Å
O ×1 at 0.9681 0.0000 0.4990; neighbours 2 Mn at 1.89 Å, 2 Ca at 2.43–2.88 Å, 2 Sr at 2.50–2.88 Å
O ×1 at 0.0327 0.5000 0.4857; neighbours 2 Mn at 1.89 Å, 2 Ca at 2.39–2.82 Å, 2 Sr at 2.54–2.97 Å
O ×1 at 0.5270 0.0000 0.0360; neighbours 2 Mn at 1.90 Å, 2 Ca at 2.41–2.97 Å, 2 Sr at 2.60–2.75 Å
O ×1 at 0.4810 0.5000 0.9753; neighbours 2 Mn at 1.89 Å, 2 Sr at 2.48–2.60 Å, 2 Ca at 2.73–2.86 Å
O ×1 at 0.5333 0.0000 0.4634; neighbours 2 Mn at 1.91 Å, 2 Ca at 2.38–3.04 Å, 2 Sr at 2.63–2.73 Å
O ×1 at 0.4731 0.5000 0.5246; neighbours 2 Mn at 1.90 Å, 2 Sr at 2.45–2.64 Å, 2 Ca at 2.70–2.92 Å
Volume 213.7 Å³ per formula unit, formation energy -4707 kJ/mol

Ti20Co3B6
Space group Fm-3m (No. 225), 116 atoms in the conventional cell
Cell: a = 11.788 Å
Ti ×32 at 0.8772 0.8772 0.3772; neighbours 3 B at 2.35 Å, 1 Co at 2.60 Å, 9 Ti at 2.89–2.92 Å
Ti ×48 at 0.5000 0.6672 0.1672; neighbours 2 B at 2.38 Å, 11 Ti at 2.76–3.94 Å, 3 Co at 2.79–3.25 Å
Co ×8 at 0.7500 0.7500 0.2500; neighbours 16 Ti at 2.60–3.25 Å
Co ×4 at 0.0000 0.5000 0.5000; neighbours 12 Ti at 2.79 Å
B ×24 at 0.7798 0.0000 0.5000; neighbours 8 Ti at 2.35–2.38 Å
Volume 409.5 Å³ per formula unit, formation energy -554 kJ/mol

Rb2TaF7
Space group Pmmn (No. 59), 20 atoms in the conventional cell, origin choice 2
Cell: a = 5.796 Å, b = 5.877 Å, c = 10.400 Å
Rb ×2 at 0.7500 0.2500 0.3622; neighbours 10 F at 2.79–3.40 Å
Rb ×2 at 0.7500 0.7500 0.9947; neighbours 12 F at 2.91–2.99 Å
Ta ×2 at 0.7500 0.2500 0.7566; neighbours 7 F at 1.94–2.00 Å
F ×8 at 0.5069 0.0347 0.7983; neighbours 1 Ta at 1.94 Å, 3 Rb at 2.79–2.99 Å
F ×2 at 0.7500 0.2500 0.9493; neighbours 1 Ta at 2.00 Å, 4 Rb at 2.96–2.98 Å
F ×4 at 0.7500 0.0485 0.6080; neighbours 1 Ta at 1.95 Å, 3 Rb at 2.82–3.40 Å
Volume 177.1 Å³ per formula unit, formation energy -3261 kJ/mol

Ba2CeBiO6
Space group P-1 (No. 2), 40 atoms in the conventional cell
Cell: a = 8.699 Å, b = 8.727 Å, c = 8.738 Å, α = 90.31 °, β = 90.09 °, γ = 90.06 °
Ba ×2 at 0.2516 0.2465 0.2370; neighbours 12 O at 2.60–3.57 Å
Ba ×2 at 0.7491 0.7652 0.2592; neighbours 12 O at 2.76–3.61 Å
Ba ×2 at 0.7518 0.2570 0.7530; neighbours 12 O at 2.61–3.61 Å
Ba ×2 at 0.2497 0.7436 0.7399; neighbours 12 O at 2.66–3.63 Å
Ce ×1 at 0.5000 0.5000 0.0000; neighbours 6 O at 2.11–2.30 Å
Ce ×1 at 0.5000 0.0000 0.5000; neighbours 6 O at 2.17–2.34 Å
Ce ×1 at 0.0000 0.5000 0.5000; neighbours 6 O at 2.11–2.30 Å
Ce ×1 at 0.0000 0.0000 0.0000; neighbours 6 O at 2.17–2.34 Å
Bi ×1 at 0.0000 0.0000 0.5000; neighbours 6 O at 2.32 Å
Bi ×1 at 0.0000 0.5000 0.0000; neighbours 6 O at 2.09–2.11 Å
Bi ×1 at 0.5000 0.0000 0.0000; neighbours 6 O at 2.32 Å
Bi ×1 at 0.5000 0.5000 0.5000; neighbours 6 O at 2.09–2.11 Å
O ×2 at 0.4809 0.4753 0.2602; neighbours 1 Bi at 2.11 Å, 1 Ce at 2.29 Å, 4 Ba at 2.83–3.44 Å
O ×2 at 0.5558 0.0201 0.2587; neighbours 1 Ce at 2.17 Å, 1 Bi at 2.32 Å, 4 Ba at 2.67–3.61 Å
O ×2 at 0.0199 0.4782 0.2396; neighbours 1 Bi at 2.11 Å, 1 Ce at 2.29 Å, 4 Ba at 2.86–3.44 Å
O ×2 at 0.9419 0.0197 0.2414; neighbours 1 Ce at 2.18 Å, 1 Bi at 2.32 Å, 4 Ba at 2.66–3.60 Å
O ×2 at 0.4596 0.2628 0.9769; neighbours 1 Ce at 2.11 Å, 1 Bi at 2.33 Å, 4 Ba at 2.76–3.54 Å
O ×2 at 0.0372 0.2645 0.9774; neighbours 1 Bi at 2.09 Å, 1 Ce at 2.34 Å, 4 Ba at 2.79–3.52 Å
O ×2 at 0.5394 0.2650 0.5216; neighbours 1 Bi at 2.09 Å, 1 Ce at 2.34 Å, 4 Ba at 2.74–3.53 Å
O ×2 at 0.9581 0.2630 0.5211; neighbours 1 Ce at 2.11 Å, 1 Bi at 2.33 Å, 4 Ba at 2.71–3.57 Å
O ×2 at 0.2390 0.5414 0.9874; neighbours 1 Bi at 2.11 Å, 1 Ce at 2.30 Å, 4 Ba at 2.80–3.43 Å
O ×2 at 0.2609 0.4635 0.5212; neighbours 1 Bi at 2.11 Å, 1 Ce at 2.30 Å, 4 Ba at 2.78–3.43 Å
O ×2 at 0.2411 0.9759 0.0613; neighbours 1 Ce at 2.17 Å, 1 Bi at 2.32 Å, 4 Ba at 2.61–3.61 Å
O ×2 at 0.2588 0.0431 0.4534; neighbours 1 Ce at 2.17 Å, 1 Bi at 2.32 Å, 4 Ba at 2.60–3.63 Å
Volume 165.8 Å³ per formula unit, formation energy -2640 kJ/mol